Crystal structures (computed, ±5 kJ/mol per atom)

Rb2CoH12Se2O14
Space group P2_1/c (No. 14), 62 atoms in the conventional cell
Cell: a = 6.330 Å, b = 12.482 Å, c = 9.279 Å, β = 105.03 °
Rb ×4 at 0.6587 0.3429 0.8663; neighbours 9 O at 2.86–3.69 Å
Co ×2 at 0.0000 0.0000 0.0000; neighbours 6 O at 2.04–2.13 Å
H ×4 at 0.6850 0.0888 0.7914; neighbours 1 O at 0.98 Å
H ×4 at 0.9057 0.1247 0.7563; neighbours 1 O at 0.98 Å
H ×4 at 0.0710 0.0953 0.2673; neighbours 1 O at 0.98 Å
H ×4 at 0.0021 0.1848 0.1465; neighbours 1 O at 0.98 Å
H ×4 at 0.6614 0.9444 0.0966; neighbours 1 O at 0.98 Å
H ×4 at 0.6708 0.8612 0.9732; neighbours 1 O at 0.98 Å
Se ×4 at 0.2724 0.1356 0.5942; neighbours 4 O at 1.63 Å
O ×4 at 0.4298 0.2385 0.5859; neighbours 1 Se at 1.64 Å, 2 Rb at 2.93–2.97 Å
O ×4 at 0.2310 0.0653 0.4411; neighbours 1 Se at 1.63 Å, 3 Rb at 3.18–3.69 Å
O ×4 at 0.4013 0.0599 0.7339; neighbours 1 Se at 1.64 Å, 1 Rb at 2.86 Å
O ×4 at 0.0396 0.1779 0.6210; neighbours 1 Se at 1.64 Å, 1 Rb at 2.92 Å
O ×4 at 0.8361 0.1112 0.8370; neighbours 2 H at 0.98 Å, 1 Co at 2.12 Å, 1 Rb at 3.14 Å
O ×4 at 0.9724 0.1105 0.1688; neighbours 2 H at 0.98 Å, 1 Co at 2.13 Å, 1 Rb at 3.09 Å
O ×4 at 0.7053 0.9357 0.0037; neighbours 2 H at 0.98 Å, 1 Co at 2.04 Å
Volume 354.0 Å³ per formula unit, formation energy -3721 kJ/mol

---

CoH2SO5
Space group C2/c (No. 15), 36 atoms in the conventional cell
Cell: a = 6.867 Å, b = 7.633 Å, c = 7.436 Å, β = 116.43 °
Co ×4 at 0.7500 0.2500 0.0000; neighbours 6 O at 2.05–2.16 Å
H ×8 at 0.9152 0.4618 0.2960; neighbours 1 O at 0.98 Å
S ×4 at 0.0000 0.9072 0.2500; neighbours 4 O at 1.46–1.48 Å
O ×4 at 0.5000 0.8863 0.2500; neighbours 2 H at 0.98 Å, 2 Co at 2.16 Å
O ×8 at 0.9818 0.7976 0.4031; neighbours 1 S at 1.46 Å, 1 Co at 2.05 Å
O ×8 at 0.8042 0.0199 0.1568; neighbours 1 S at 1.48 Å, 1 Co at 2.05 Å
Volume 87.2 Å³ per formula unit, formation energy -1259 kJ/mol

---

CoH8SO8
Space group P2_1/c (No. 14), 72 atoms in the conventional cell
Cell: a = 5.887 Å, b = 13.408 Å, c = 9.739 Å, β = 126.51 °
Co ×4 at 0.7908 0.3978 0.2201; neighbours 6 O at 2.06–2.12 Å
H ×4 at 0.3452 0.4141 0.4748; neighbours 1 O at 0.97 Å
H ×4 at 0.2824 0.4832 0.3259; neighbours 1 O at 0.97 Å
H ×4 at 0.3341 0.3159 0.1570; neighbours 1 O at 0.97 Å
H ×4 at 0.2295 0.4131 0.0462; neighbours 1 O at 0.97 Å
H ×4 at 0.7523 0.3155 0.4547; neighbours 1 O at 0.97 Å
H ×4 at 0.9749 0.4018 0.5547; neighbours 1 O at 0.97 Å
H ×4 at 0.0994 0.2363 0.2863; neighbours 1 O at 0.97 Å
H ×4 at 0.8021 0.1938 0.2214; neighbours 1 O at 0.98 Å
S ×4 at 0.5161 0.3907 0.8228; neighbours 4 O at 1.46–1.48 Å
O ×4 at 0.2549 0.4487 0.7558; neighbours 1 S at 1.48 Å, 1 Co at 2.11 Å
O ×4 at 0.7459 0.4283 0.9943; neighbours 1 S at 1.48 Å, 1 Co at 2.09 Å
O ×4 at 0.6019 0.4055 0.7088; neighbours 1 S at 1.48 Å
O ×4 at 0.4587 0.2852 0.8267; neighbours 1 S at 1.46 Å
O ×4 at 0.2195 0.4236 0.3517; neighbours 2 H at 0.97 Å, 1 Co at 2.07 Å
O ×4 at 0.3601 0.3579 0.0861; neighbours 2 H at 0.97 Å, 1 Co at 2.12 Å
O ×4 at 0.8253 0.3767 0.4415; neighbours 2 H at 0.97 Å, 1 Co at 2.06 Å
O ×4 at 0.8983 0.2509 0.2149; neighbours 2 H at 0.97 Å, 1 Co at 2.08 Å
Volume 154.5 Å³ per formula unit, formation energy -2232 kJ/mol

---

CoH4SO6
Space group Cmc2_1 (No. 36), 144 atoms in the conventional cell
Cell: a = 17.888 Å, b = 7.359 Å, c = 9.806 Å
Co ×8 at 0.5858 0.5554 0.5071; neighbours 6 O at 2.08–2.15 Å
Co ×4 at 0.5000 0.8009 0.7969; neighbours 6 O at 2.03–2.18 Å
H ×8 at 0.9026 0.6504 0.8406; neighbours 1 O at 0.97 Å
H ×4 at 0.5000 0.8204 0.5488; neighbours 1 O at 0.97 Å
H ×8 at 0.7670 0.5562 0.5863; neighbours 1 O at 0.97 Å
H ×8 at 0.7877 0.7543 0.8337; neighbours 1 O at 1.00 Å
H ×8 at 0.8540 0.6068 0.9696; neighbours 1 O at 1.00 Å
H ×8 at 0.8426 0.6613 0.5779; neighbours 1 O at 0.96 Å
H ×4 at 0.5000 0.5397 0.2930; neighbours 1 O at 0.96 Å
S ×8 at 0.6709 0.6994 0.7868; neighbours 4 O at 1.45–1.53 Å
S ×4 at 0.0000 0.6990 0.6177; neighbours 4 O at 1.47 Å
O ×8 at 0.6127 0.8360 0.7974; neighbours 1 S at 1.45 Å, 1 Co at 2.03 Å
O ×8 at 0.6731 0.5798 0.9047; neighbours 1 S at 1.45 Å, 1 Co at 2.11 Å
O ×4 at 0.0000 0.5814 0.4964; neighbours 1 S at 1.47 Å, 1 Co at 2.14 Å
O ×4 at 0.0000 0.5877 0.7426; neighbours 1 S at 1.47 Å, 1 Co at 2.18 Å
O ×8 at 0.8698 0.7072 0.9071; neighbours 2 H at 0.97–1.00 Å, 1 Co at 2.15 Å
O ×8 at 0.8200 0.5428 0.5698; neighbours 2 H at 0.96 Å
O ×8 at 0.9330 0.8164 0.6201; neighbours 1 S at 1.48 Å, 1 Co at 2.11 Å
O ×4 at 0.5000 0.5329 0.8748; neighbours 1 H at 0.96 Å, 3 Co at 2.11 Å
O ×8 at 0.6673 0.6019 0.6575; neighbours 1 S at 1.46 Å, 1 Co at 2.10 Å
O ×4 at 0.5000 0.7043 0.5962; neighbours 1 H at 0.97 Å, 3 Co at 2.08 Å
O ×8 at 0.7442 0.8073 0.7838; neighbours 1 H at 1.00 Å, 1 S at 1.53 Å
Volume 107.6 Å³ per formula unit, formation energy -1534 kJ/mol

---

Tl2CoH12S2O14
Space group P2_1/c (No. 14), 62 atoms in the conventional cell
Cell: a = 6.179 Å, b = 12.309 Å, c = 9.138 Å, β = 106.34 °
Tl ×4 at 0.6484 0.1487 0.3676; neighbours 7 O at 2.75–3.13 Å
Co ×2 at 0.0000 0.5000 0.5000; neighbours 6 O at 2.05–2.12 Å
H ×4 at 0.6786 0.4065 0.2838; neighbours 1 O at 0.98 Å
H ×4 at 0.9090 0.3749 0.2520; neighbours 1 O at 0.98 Å
H ×4 at 0.0675 0.4021 0.7711; neighbours 1 O at 0.98 Å
H ×4 at 0.0041 0.3114 0.6461; neighbours 1 O at 0.98 Å
H ×4 at 0.6547 0.5578 0.5949; neighbours 1 O at 0.98 Å
H ×4 at 0.6744 0.6454 0.4768; neighbours 1 O at 0.98 Å
S ×4 at 0.2656 0.3665 0.0925; neighbours 4 O at 1.47 Å
O ×4 at 0.4098 0.2731 0.0813; neighbours 1 S at 1.48 Å, 2 Tl at 2.92–3.03 Å
O ×4 at 0.2195 0.4328 0.9532; neighbours 1 S at 1.47 Å, 2 Tl at 3.11–3.13 Å
O ×4 at 0.3884 0.4347 0.2235; neighbours 1 S at 1.48 Å, 1 Tl at 2.75 Å
O ×4 at 0.0523 0.3270 0.1175; neighbours 1 S at 1.48 Å, 1 Tl at 2.89 Å
O ×4 at 0.8367 0.3881 0.3325; neighbours 2 H at 0.98 Å, 1 Co at 2.09 Å
O ×4 at 0.9713 0.3865 0.6679; neighbours 2 H at 0.98 Å, 1 Co at 2.12 Å, 1 Tl at 3.09 Å
O ×4 at 0.6964 0.5679 0.5004; neighbours 2 H at 0.98 Å, 1 Co at 2.05 Å
Volume 333.5 Å³ per formula unit, formation energy -3832 kJ/mol

---

CoH10SeO9
Space group P-1 (No. 2), 42 atoms in the conventional cell
Cell: a = 6.171 Å, b = 6.317 Å, c = 10.545 Å, α = 75.68 °, β = 81.61 °, γ = 70.68 °
Co ×1 at 0.0000 0.0000 0.0000; neighbours 6 O at 2.05–2.13 Å
Co ×1 at 0.0000 0.5000 0.5000; neighbours 6 O at 2.03–2.16 Å
H ×2 at 0.2250 0.2846 0.0107; neighbours 1 O at 0.98 Å
H ×2 at 0.2480 0.1048 0.1458; neighbours 1 O at 0.97 Å
H ×2 at 0.1096 0.6597 0.2074; neighbours 1 O at 0.97 Å
H ×2 at 0.3446 0.6580 0.1278; neighbours 1 O at 0.98 Å
H ×2 at 0.3513 0.6706 0.3718; neighbours 1 O at 0.97 Å
H ×2 at 0.4393 0.3978 0.3935; neighbours 1 O at 0.98 Å
H ×2 at 0.8985 0.1886 0.4045; neighbours 1 O at 0.98 Å
H ×2 at 0.1693 0.1260 0.3871; neighbours 1 O at 0.97 Å
H ×2 at 0.7038 0.3942 0.1244; neighbours 1 O at 0.97 Å
H ×2 at 0.7321 0.5594 0.2023; neighbours 1 O at 0.97 Å
Se ×2 at 0.6469 0.9713 0.2889; neighbours 4 O at 1.63–1.64 Å
O ×2 at 0.7128 0.0868 0.1371; neighbours 1 Se at 1.64 Å, 1 Co at 2.13 Å
O ×2 at 0.3882 0.9479 0.2968; neighbours 1 Se at 1.64 Å
O ×2 at 0.6513 0.1335 0.3863; neighbours 1 Se at 1.63 Å
O ×2 at 0.8286 0.7114 0.3272; neighbours 1 Se at 1.64 Å, 1 Co at 2.16 Å
O ×2 at 0.1484 0.1861 0.0742; neighbours 2 H at 0.97 Å, 1 Co at 2.05 Å
O ×2 at 0.1798 0.6949 0.1197; neighbours 2 H at 0.97 Å, 1 Co at 2.08 Å
O ×2 at 0.3061 0.5314 0.4018; neighbours 2 H at 0.97 Å, 1 Co at 2.06 Å
O ×2 at 0.0291 0.2352 0.4159; neighbours 2 H at 0.97 Å, 1 Co at 2.03 Å
O ×2 at 0.6558 0.5551 0.1294; neighbours 2 H at 0.97 Å
Volume 187.5 Å³ per formula unit, formation energy -2243 kJ/mol

Crystal structures (±0.07 eV/atom)

CoU2H14Si2O18
Space group Cmce (No. 64), 148 atoms in the conventional cell
Cell: a = 7.009 Å, b = 17.555 Å, c = 12.678 Å
U ×8 at 0.0000 0.2946 0.6798; neighbours 7 O at 1.81–2.44 Å
Co ×4 at 0.5000 0.5000 0.5000; neighbours 6 O at 2.06–2.15 Å
Si ×8 at 0.0000 0.2996 0.9293; neighbours 4 O at 1.60–1.66 Å
H ×8 at 0.0000 0.1364 0.5784; neighbours 1 O at 0.98 Å
H ×8 at 0.0000 0.1259 0.8119; neighbours 1 O at 0.97 Å
H ×16 at 0.2290 0.4564 0.6365; neighbours 1 O at 0.97 Å
H ×8 at 0.0000 0.1439 0.9310; neighbours 1 O at 0.98 Å
H ×16 at 0.3048 0.0413 0.6137; neighbours 1 O at 0.98 Å
O ×8 at 0.0000 0.1225 0.5038; neighbours 1 H at 0.98 Å, 1 Si at 1.66 Å, 1 Co at 2.15 Å
O ×16 at 0.2044 0.0023 0.6162; neighbours 2 H at 0.97 Å, 1 Co at 2.06 Å
O ×16 at 0.3244 0.3017 0.6539; neighbours 1 Si at 1.62 Å, 2 U at 2.30–2.44 Å
O ×8 at 0.0000 0.2730 0.5060; neighbours 1 Si at 1.60 Å, 1 U at 2.23 Å
O ×8 at 0.0000 0.3972 0.6646; neighbours 1 U at 1.81 Å
O ×8 at 0.0000 0.1913 0.6957; neighbours 1 U at 1.82 Å
O ×8 at 0.0000 0.1015 0.8806; neighbours 2 H at 0.97 Å
Volume 390.0 Å³ per formula unit, formation energy -1.932 eV/atom

CoV2H8O10
Space group C2/c (No. 15), 84 atoms in the conventional cell
Cell: a = 13.121 Å, b = 9.790 Å, c = 7.022 Å, β = 109.48 °
V ×8 at 0.6031 0.4810 0.6866; neighbours 5 O at 1.65–2.00 Å
Co ×4 at 0.2500 0.2500 0.0000; neighbours 6 O at 2.04–2.12 Å
H ×8 at 0.7958 0.3535 0.9309; neighbours 1 O at 0.97 Å
H ×8 at 0.8699 0.3018 0.1375; neighbours 1 O at 0.97 Å
H ×8 at 0.0887 0.3605 0.7171; neighbours 1 O at 0.97 Å
H ×8 at 0.8783 0.4651 0.6035; neighbours 1 O at 0.98 Å
O ×8 at 0.5577 0.4625 0.9156; neighbours 3 V at 1.88–2.00 Å
O ×8 at 0.6920 0.6022 0.7874; neighbours 1 V at 1.65 Å, 1 Co at 2.04 Å
O ×8 at 0.3292 0.3367 0.8108; neighbours 1 V at 1.67 Å, 1 Co at 2.12 Å
O ×8 at 0.8847 0.3672 0.6368; neighbours 2 H at 0.97 Å, 1 Co at 2.06 Å
O ×8 at 0.1332 0.3665 0.4688; neighbours 2 H at 0.97 Å
Volume 212.6 Å³ per formula unit, formation energy -1.546 eV/atom

CoZr6Sn2H10
Space group P-62c (No. 190), 38 atoms in the conventional cell
Cell: a = 8.052 Å, c = 7.292 Å
Zr ×6 at 0.7427 0.0000 0.0000; neighbours 7 H at 2.07–2.15 Å
Zr ×6 at 0.4187 0.0476 0.2500; neighbours 5 H at 2.08–2.10 Å
Co ×2 at 0.0000 0.0000 0.2500; neighbours 5 H at 1.65–1.82 Å
Sn ×4 at 0.3333 0.6667 0.0428; neighbours 1 Sn at 3.02 Å
H ×6 at 0.2750 0.0000 0.0000; neighbours 4 Zr at 2.09–2.15 Å
H ×6 at 0.4016 0.2966 0.2500; neighbours 4 Zr at 2.08–2.10 Å
H ×6 at 0.1194 0.2373 0.2500; neighbours 1 Co at 1.65 Å, 3 Zr at 2.10 Å
H ×2 at 0.0000 0.0000 0.0000; neighbours 2 Co at 1.82 Å, 3 Zr at 2.07 Å
Volume 204.7 Å³ per formula unit, formation energy -0.509 eV/atom

CoThH4
Space group Pm (No. 6), 12 atoms in the conventional cell
Cell: a = 4.153 Å, b = 4.545 Å, c = 6.073 Å, β = 108.21 °
Th ×1 at 0.8868 0.5000 0.7279; neighbours 13 H at 2.34–3.19 Å
Th ×1 at 0.1615 0.0000 0.2711; neighbours 13 H at 2.36–3.28 Å
Co ×1 at 0.6647 0.5000 0.1785; neighbours 5 H at 1.58–1.64 Å
Co ×1 at 0.3697 0.0000 0.8249; neighbours 5 H at 1.61–1.65 Å
H ×1 at 0.0282 0.5000 0.1472; neighbours 1 Co at 1.58 Å, 3 Th at 2.40–2.43 Å
H ×1 at 0.9748 0.0000 0.8289; neighbours 1 Co at 1.65 Å, 3 Th at 2.35–2.55 Å
H ×2 at 0.7083 0.2450 0.3749; neighbours 1 Co at 1.63 Å, 3 Th at 2.34–2.43 Å
H ×2 at 0.3442 0.2530 0.6279; neighbours 1 Co at 1.64 Å, 3 Th at 2.36–2.44 Å
H ×2 at 0.4047 0.7364 0.0079; neighbours 2 Co at 1.61–1.64 Å, 4 Th at 2.45–3.28 Å
Volume 54.4 Å³ per formula unit, formation energy -0.412 eV/atom